Reaction energies between solids at 0 K (computed)

Al2Se3 + 2 LuF3 -> 2 AlF3 + Lu2Se3   -42 ± 9 kcal/mol
2 BeTe + ZrS2 -> 2 BeS + ZrTe2   -22 ± 5 kcal/mol
Cs2O + Ag2Te -> Cs2Te + Ag2O   -4 ± 4 kcal/mol
3 MgTe + 2 NdBr3 -> 3 MgBr2 + Nd2Te3   -15 ± 10 kcal/mol
4 ScF3 + 3 HfO2 -> 2 Sc2O3 + 3 HfF4   74 ± 10 kcal/mol
2 Li2O + ZrTe2 -> 2 Li2Te + ZrO2   -71 ± 6 kcal/mol

6 NaI + Al2O3 = 3 Na2O + 2 AlI3
Formation energies (kcal/mol): NaI -69.3; Al2O3 -402.7; Na2O -98.9; AlI3 -72.4.
ΔE = 3×(-98.9) + 2×(-72.4) − 6×(-69.3) − 1×(-402.7) ≈ 377 ± 7 kcal/mol

3 BeCl2 + Y2Se3 = 3 BeSe + 2 YCl3
Formation energies (kcal/mol): BeCl2 -120; Y2Se3 -253; BeSe -49; YCl3 -243.
ΔE = 3×(-49) + 2×(-243) − 3×(-120) − 1×(-253) = -20 ± 10 kcal/mol

Ca3N2 + 3 SrI2 = 3 CaI2 + Sr3N2
Formation energies (kcal/mol): Ca3N2 -97.2; SrI2 -135.7; CaI2 -128.4; Sr3N2 -68.3.
ΔE = 3×(-128.4) + 1×(-68.3) − 1×(-97.2) − 3×(-135.7) ≈ 51 ± 11 kcal/mol

3 BeF2 + 2 AlCl3 = 3 BeCl2 + 2 AlF3
Formation energies (kcal/mol): BeF2 -247.4; AlCl3 -169.9; BeCl2 -119.7; AlF3 -362.1.
ΔE = 3×(-119.7) + 2×(-362.1) − 3×(-247.4) − 2×(-169.9) ≈ -1 ± 3 kcal/mol